Relaxed crystal structures (calculated, machine-learned potential, ±0.03 eV/atom)

LiZnNbO4
Space group P4_322 (No. 95), 28 atoms in the conventional cell
Cell: a = 6.058 Å, c = 8.353 Å
Li ×4 at 0.7180 0.5000 0.2500
Nb ×4 at 0.2858 0.0000 0.7500
Zn ×4 at 0.7586 0.7586 0.6250
O ×8 at 0.7661 0.0189 0.4838
O ×8 at 0.5184 0.2367 0.2470
Volume 76.6 Å³ per formula unit, formation energy -2.513 eV/atom
Same arrangement of atoms: LiCoSbO4, LiFeNbO4, LiMnNbO4, LiMnVO4

Rb2LiNbS4
Space group P-1 (No. 2), 32 atoms in the conventional cell
Cell: a = 6.992 Å, b = 11.343 Å, c = 11.774 Å, α = 71.86 °, β = 87.91 °, γ = 83.11 °
Rb ×2 at 0.2600 0.3691 0.2812
Rb ×2 at 0.7521 0.1556 0.8591
Rb ×2 at 0.7522 0.6499 0.3484
Rb ×2 at 0.6729 0.0950 0.2549
Li ×2 at 0.1691 0.0105 0.4129
Li ×2 at 0.7745 0.4763 0.0692
Nb ×2 at 0.2147 0.2309 0.0130
Nb ×2 at 0.7747 0.2741 0.4866
S ×2 at 0.7554 0.3791 0.2882
S ×2 at 0.2541 0.5965 0.4004
S ×2 at 0.9399 0.8526 0.4674
S ×2 at 0.5450 0.1428 0.5352
S ×2 at 0.0341 0.6212 0.0689
S ×2 at 0.7285 0.8965 0.1017
S ×2 at 0.5293 0.6636 0.9872
S ×2 at 0.1549 0.1169 0.2040
Volume 220.2 Å³ per formula unit, formation energy -1.383 eV/atom

Li9Nb14S28
Space group P-1 (No. 2), 51 atoms in the conventional cell
Cell: a = 5.770 Å, b = 12.021 Å, c = 13.177 Å, α = 75.78 °, β = 89.99 °, γ = 76.11 °
Li ×2 at 0.0717 0.3576 0.9999
Li ×2 at 0.5734 0.3514 0.5000
Li ×1 at 0.0000 0.5000 0.5000
Li ×2 at 0.7857 0.9281 1.0000
Li ×2 at 0.2859 0.9297 0.4999
Nb ×2 at 0.5373 0.4287 0.2485
Nb ×2 at 0.0359 0.4282 0.7504
Nb ×2 at 0.3939 0.7146 0.2488
Nb ×2 at 0.8948 0.7143 0.7500
Nb ×2 at 0.8226 0.8570 0.2502
Nb ×2 at 0.2502 0.0001 0.2494
Nb ×2 at 0.3202 0.8563 0.7515
S ×2 at 0.1862 0.4635 0.1276
S ×2 at 0.2201 0.3931 0.3718
S ×2 at 0.6127 0.6064 0.1275
S ×2 at 0.6479 0.5363 0.3727
S ×2 at 0.0442 0.7493 0.1274
S ×2 at 0.0772 0.6801 0.3721
S ×2 at 0.4713 0.8915 0.1272
S ×2 at 0.2448 0.6790 0.8730
S ×2 at 0.5075 0.8227 0.3718
S ×2 at 0.2075 0.7495 0.6280
S ×2 at 0.8985 0.0356 0.1270
S ×2 at 0.9340 0.9648 0.3718
S ×2 at 0.6376 0.8912 0.6285
S ×2 at 0.6709 0.8218 0.8727
Volume 858.4 Å³ per formula unit, formation energy -1.434 eV/atom

Li5Nb7S14
Space group C2/c (No. 15), 104 atoms in the conventional cell
Cell: a = 23.338 Å, b = 5.774 Å, c = 16.218 Å, β = 128.09 °
Li ×8 at 0.3243 0.2502 0.0000
Li ×4 at 0.7500 0.2500 0.0000
Li ×8 at 0.5351 0.2510 0.4999
Nb ×8 at 0.6430 0.2482 0.7504
Nb ×8 at 0.4287 0.2488 0.2498
Nb ×4 at 0.5000 0.2493 0.7500
Nb ×8 at 0.2144 0.7496 0.2495
S ×8 at 0.6956 0.5840 0.8728
S ×8 at 0.6235 0.0842 0.8728
S ×8 at 0.5187 0.0840 0.6278
S ×8 at 0.2327 0.9165 0.1274
S ×8 at 0.5910 0.5836 0.6284
S ×8 at 0.3383 0.9184 0.3721
S ×8 at 0.5520 0.5814 0.8721
Volume 430.0 Å³ per formula unit, formation energy -1.456 eV/atom

Relaxed crystal structures (±1.2 kcal/mol per atom)

Li3NbS4
Space group Pnma (No. 62), 32 atoms in the conventional cell
Cell: a = 7.067 Å, b = 8.844 Å, c = 10.023 Å
Li ×8 at 0.7328 0.9567 0.2297
Li ×4 at 0.0022 0.2500 0.0959
Nb ×4 at 0.9324 0.2500 0.4940
S ×4 at 0.1591 0.2500 0.3277
S ×8 at 0.7647 0.9498 0.9710
S ×4 at 0.0135 0.2500 0.7169
Volume 156.6 Å³ per formula unit, formation energy -226 kcal/mol

Li2NbS3
Space group P-1 (No. 2), 12 atoms in the conventional cell
Cell: a = 6.112 Å, b = 6.117 Å, c = 6.384 Å, α = 81.70 °, β = 70.81 °, γ = 60.77 °
Li ×2 at 0.1348 0.6872 0.4995
Li ×1 at 0.5000 0.0000 0.5000
Li ×1 at 0.0000 0.0000 0.0000
Nb ×2 at 0.6424 0.6396 0.9979
S ×2 at 0.7263 0.0026 0.7703
S ×2 at 0.5758 0.3395 0.2619
S ×2 at 0.9253 0.6502 0.2303
Volume 98.3 Å³ per formula unit, formation energy -186 kcal/mol

LiNbS2
Space group P6_3/mmc (No. 194), 8 atoms in the conventional cell
Cell: a = 3.338 Å, c = 12.813 Å
Li ×2 at 0.0000 0.0000 0.0000
Nb ×2 at 0.0000 0.0000 0.2500
S ×4 at 0.3333 0.6667 0.1271
Volume 61.8 Å³ per formula unit, formation energy -139 kcal/mol

Li7NbS6
Space group P2_13 (No. 198), 56 atoms in the conventional cell
Cell: a = 10.052 Å
Li ×12 at 0.5224 0.3349 0.1783
Li ×12 at 0.5114 0.7812 0.6883
Li ×4 at 0.6136 0.1136 0.3864
Nb ×4 at 0.5088 0.9912 0.0088
S ×4 at 0.5272 0.4728 0.9728
S ×12 at 0.6128 0.6208 0.3530
S ×4 at 0.6379 0.8621 0.1379
S ×4 at 0.7544 0.2544 0.2456
Volume 253.9 Å³ per formula unit, formation energy -429 kcal/mol

LiNbSe2
Space group P6_3/mmc (No. 194), 8 atoms in the conventional cell
Cell: a = 3.488 Å, c = 13.466 Å
Li ×2 at 0.0000 0.0000 0.0000
Nb ×2 at 0.0000 0.0000 0.2500
Se ×4 at 0.3333 0.6667 0.1269
Volume 71.0 Å³ per formula unit, formation energy -117 kcal/mol

Li3Nd
Space group Fm-3m (No. 225), 16 atoms in the conventional cell
Cell: a = 7.294 Å
Li ×8 at 0.7500 0.7500 0.7500
Li ×4 at 0.0000 0.0000 0.0000
Nd ×4 at 0.5000 0.0000 0.0000
Volume 97.0 Å³ per formula unit, formation energy 20 kcal/mol

LiNd2O6
Space group P1 (No. 1), 9 atoms in the conventional cell
Cell: a = 4.522 Å, b = 4.542 Å, c = 7.071 Å, α = 107.89 °, β = 108.46 °, γ = 90.47 °
Li ×1 at 0.9159 0.9439 0.0017
Nd ×1 at 0.8139 0.3192 0.6536
Nd ×1 at 0.2423 0.6771 0.3606
O ×1 at 0.8031 0.7238 0.4626
O ×1 at 0.8612 0.5130 0.0149
O ×1 at 0.2472 0.2501 0.5044
O ×1 at 0.3054 0.1470 0.2971
O ×1 at 0.6364 0.8612 0.7210
O ×1 at 0.1746 0.5647 0.9841
Volume 130.2 Å³ per formula unit, formation energy -461 kcal/mol

LiNdO2
Space group P2_1/c (No. 14), 16 atoms in the conventional cell
Cell: a = 5.720 Å, b = 6.037 Å, c = 5.707 Å, β = 102.60 °
Li ×4 at 0.3377 0.3607 0.3232
Nd ×4 at 0.2016 0.9302 0.3049
O ×4 at 0.0864 0.2389 0.0150
O ×4 at 0.5724 0.1319 0.2953
Volume 48.1 Å³ per formula unit, formation energy -287 kcal/mol